Relaxed crystal structures (calculated, from a machine-learned potential, ±0.05 eV/atom)

ScPd2Bi
Space group Fm-3m (No. 225), 16 atoms in the conventional cell
Cell: a = 6.622 Å
Sc ×4 at 0.0000 0.5000 0.5000; neighbours 8 Pd at 2.87 Å, 6 Bi at 3.31 Å
Bi ×4 at 0.0000 0.0000 0.5000; neighbours 8 Pd at 2.87 Å, 6 Sc at 3.31 Å
Pd ×8 at 0.7500 0.7500 0.2500; neighbours 4 Bi at 2.87 Å, 4 Sc at 2.87 Å, 6 Pd at 3.31 Å
Volume 72.6 Å³ per formula unit, formation energy -0.737 eV/atom

Pd3Bi2Se2
Space group C2/m (No. 12), 28 atoms in the conventional cell
Cell: a = 11.676 Å, b = 8.421 Å, c = 8.348 Å, β = 133.74 °
Bi ×4 at 0.7510 0.5000 0.2618; neighbours 4 Se at 3.52–3.60 Å
Bi ×4 at 0.7143 0.5000 0.6986; neighbours 4 Se at 3.38–3.57 Å
Pd ×4 at 0.7500 0.2500 0.5000; neighbours 2 Se at 2.46 Å
Pd ×4 at 0.5282 0.5000 0.8067; neighbours 2 Se at 2.45 Å
Pd ×4 at 0.0000 0.7203 0.5000; neighbours 2 Se at 2.45 Å
Se ×8 at 0.0343 0.7097 0.8244; neighbours 3 Pd at 2.45 Å, 4 Bi at 3.38–3.60 Å
Volume 148.2 Å³ per formula unit, formation energy -0.381 eV/atom

Pd6BiSe
Space group R-3m (No. 166), 24 atoms in the conventional cell
Cell: a = 4.490 Å, c = 21.832 Å
Bi ×3 at 0.0000 0.0000 0.0000; neighbours 14 Pd at 2.80–3.11 Å
Pd ×6 at 0.3333 0.6667 0.0482; neighbours 1 Se at 2.59 Å, 4 Pd at 2.68–2.78 Å, 3 Bi at 2.80 Å
Pd ×6 at 0.6667 0.3333 0.2029; neighbours 4 Pd at 2.71–2.82 Å, 3 Se at 2.71 Å, 1 Bi at 2.85 Å
Pd ×6 at 0.6667 0.3333 0.0790; neighbours 8 Pd at 2.68–2.82 Å, 3 Bi at 3.11 Å, 3 Se at 3.22 Å
Se ×3 at 0.3333 0.6667 0.1667; neighbours 14 Pd at 2.59–3.22 Å
Volume 127.1 Å³ per formula unit, formation energy -0.188 eV/atom

SrPd2Bi2
Space group P4/nmm (No. 129), 10 atoms in the conventional cell, origin choice 2
Cell: a = 4.775 Å, c = 10.759 Å
Sr ×2 at 0.7500 0.7500 0.2372; neighbours 8 Pd at 3.49–3.67 Å, 9 Bi at 3.59–3.88 Å, 4 Sr at 4.77 Å
Bi ×2 at 0.7500 0.2500 0.5000; neighbours 4 Pd at 2.76 Å, 4 Bi at 3.38 Å, 4 Sr at 3.70 Å
Bi ×2 at 0.7500 0.7500 0.8763; neighbours 5 Pd at 2.66–2.73 Å, 5 Sr at 3.59–3.88 Å
Pd ×2 at 0.7500 0.2500 0.0000; neighbours 4 Bi at 2.73 Å, 4 Pd at 3.38 Å, 4 Sr at 3.49 Å
Pd ×2 at 0.7500 0.7500 0.6294; neighbours 5 Bi at 2.66–2.76 Å, 4 Sr at 3.67 Å
Volume 122.6 Å³ per formula unit, formation energy -0.649 eV/atom

TbPd2Bi
Space group Fm-3m (No. 225), 16 atoms in the conventional cell
Cell: a = 6.818 Å
Tb ×4 at 0.0000 0.5000 0.0000; neighbours 8 Pd at 2.95 Å, 6 Bi at 3.41 Å, 12 Tb at 4.82 Å
Bi ×4 at 0.5000 0.5000 0.0000; neighbours 8 Pd at 2.95 Å, 6 Tb at 3.41 Å
Pd ×8 at 0.2500 0.2500 0.7500; neighbours 4 Bi at 2.95 Å, 4 Tb at 2.95 Å, 6 Pd at 3.41 Å
Volume 79.2 Å³ per formula unit, formation energy -0.829 eV/atom

TbPdBi
Space group F-43m (No. 216), 12 atoms in the conventional cell
Cell: a = 6.619 Å
Tb ×4 at 0.2500 0.2500 0.7500; neighbours 4 Pd at 2.87 Å, 6 Bi at 3.31 Å, 12 Tb at 4.68 Å
Bi ×4 at 0.7500 0.2500 0.7500; neighbours 4 Pd at 2.87 Å, 6 Tb at 3.31 Å
Pd ×4 at 0.5000 0.5000 0.5000; neighbours 4 Bi at 2.87 Å, 4 Tb at 2.87 Å
Volume 72.5 Å³ per formula unit, formation energy -1.072 eV/atom